Relaxed crystal structures (computed, ±0.03 eV/atom)

### KSrCeNbO6
Space group P4_2nm (No. 102), 40 atoms in the conventional cell
Cell: a = 8.335 Å, c = 8.271 Å
K ×4 at 0.5000 0.0000 0.4995
Sr ×2 at 0.0000 0.0000 0.9572
Sr ×2 at 0.5000 0.5000 0.9992
Ce ×4 at 0.2531 0.2531 0.7428
Nb ×4 at 0.7536 0.7536 0.2453
O ×4 at 0.7851 0.7851 0.0172
O ×4 at 0.2124 0.7876 0.9885
O ×8 at 0.5125 0.7398 0.2205
O ×8 at 0.4843 0.7460 0.7938
Volume 143.7 Å³ per formula unit, formation energy -3.136 eV/atom

---

### K2CeP2O8
Space group I4_1/amd (No. 141), 52 atoms in the conventional cell, origin choice 2
Cell: a = 6.803 Å, c = 17.556 Å
K ×8 at 0.5000 0.0000 0.5000
Ce ×4 at 0.5000 0.2500 0.1250
P ×8 at 0.5000 0.7500 0.0507
O ×16 at 0.6787 0.2500 0.3539
O ×16 at 0.0000 0.4300 0.2519
Volume 203.1 Å³ per formula unit, formation energy -2.889 eV/atom

---

### KCeP4O12
Space group P2_1/c (No. 14), 72 atoms in the conventional cell
Cell: a = 7.377 Å, b = 13.192 Å, c = 12.468 Å, β = 125.91 °
K ×4 at 0.0654 0.2251 0.5680
Ce ×4 at 0.5319 0.7842 0.5231
P ×4 at 0.0109 0.5980 0.7454
P ×4 at 0.1047 0.8870 0.7424
P ×4 at 0.3546 0.6259 0.6988
P ×4 at 0.4535 0.4115 0.7000
O ×4 at 0.3464 0.7087 0.6155
O ×4 at 0.2798 0.9214 0.7131
O ×4 at 0.7961 0.3093 0.6517
O ×4 at 0.8958 0.8608 0.6118
O ×4 at 0.1075 0.6212 0.6621
O ×4 at 0.8096 0.6625 0.6930
O ×4 at 0.3737 0.5229 0.6403
O ×4 at 0.9273 0.4850 0.6975
O ×4 at 0.3716 0.3432 0.5857
O ×4 at 0.8098 0.1022 0.6096
O ×4 at 0.4757 0.1305 0.6557
O ×4 at 0.6126 0.8896 0.7104
Volume 245.7 Å³ per formula unit, formation energy -2.785 eV/atom

---

### K3CeP2O8
Space group P2_1/m (No. 11), 28 atoms in the conventional cell
Cell: a = 7.414 Å, b = 5.614 Å, c = 9.551 Å, β = 90.76 °
K ×2 at 0.2004 0.7500 0.5837
K ×2 at 0.4904 0.7500 0.3097
K ×2 at 0.3621 0.2500 0.0947
Ce ×2 at 0.0086 0.2500 0.7924
P ×2 at 0.2007 0.7500 0.9259
P ×2 at 0.2380 0.2500 0.4149
O ×4 at 0.7403 0.4742 0.1540
O ×2 at 0.7155 0.2500 0.9254
O ×4 at 0.1576 0.4735 0.3427
O ×2 at 0.4417 0.2500 0.4000
O ×2 at 0.1820 0.2500 0.5699
O ×2 at 0.0058 0.2500 0.0579
Volume 198.8 Å³ per formula unit, formation energy -2.927 eV/atom

---

### K2CeP2O8
Space group P2_1/c (No. 14), 52 atoms in the conventional cell
Cell: a = 7.565 Å, b = 10.778 Å, c = 9.486 Å, β = 117.06 °
K ×4 at 0.3524 0.6277 0.4539
K ×4 at 0.1658 0.6152 0.0455
Ce ×4 at 0.7565 0.6399 0.2815
P ×4 at 0.5655 0.6381 0.8536
P ×4 at 0.0345 0.3690 0.3620
O ×4 at 0.4651 0.7544 0.7540
O ×4 at 0.5567 0.6420 0.0122
O ×4 at 0.4719 0.5193 0.7619
O ×4 at 0.7805 0.6496 0.8793
O ×4 at 0.9474 0.3566 0.4800
O ×4 at 0.0063 0.2483 0.2684
O ×4 at 0.9352 0.4779 0.2479
O ×4 at 0.2555 0.3942 0.4722
Volume 172.2 Å³ per formula unit, formation energy -2.918 eV/atom

---

### KSrCeSbO6
Space group F-43m (No. 216), 40 atoms in the conventional cell
Cell: a = 8.328 Å
K ×4 at 0.0000 0.5000 0.0000
Sr ×4 at 0.5000 0.5000 0.0000
Ce ×4 at 0.2500 0.7500 0.7500
Sb ×4 at 0.7500 0.2500 0.2500
O ×24 at 0.5134 0.7500 0.7500
Volume 144.4 Å³ per formula unit, formation energy -2.724 eV/atom

---

### KCeSnWO6
Space group Cc (No. 9), 40 atoms in the conventional cell
Cell: a = 8.532 Å, b = 8.550 Å, c = 8.586 Å, β = 92.38 °
K ×4 at 0.9955 0.0044 0.2619
Ce ×4 at 0.2584 0.2352 0.0088
Sn ×4 at 0.5594 0.0426 0.7971
W ×4 at 0.2573 0.2529 0.5106
O ×4 at 0.7372 0.7662 0.7193
O ×4 at 0.7364 0.2142 0.7661
O ×4 at 0.4682 0.2796 0.5021
O ×4 at 0.5201 0.7724 0.4657
O ×4 at 0.2387 0.0435 0.4842
O ×4 at 0.7291 0.9944 0.4836
Volume 156.4 Å³ per formula unit, formation energy -2.487 eV/atom

---

### KSrCeWO6
Space group F-43m (No. 216), 40 atoms in the conventional cell
Cell: a = 8.441 Å
K ×4 at 0.5000 0.5000 0.5000
Sr ×4 at 0.5000 0.5000 0.0000
Ce ×4 at 0.2500 0.2500 0.2500
W ×4 at 0.7500 0.7500 0.7500
O ×24 at 0.5230 0.7500 0.7500
Volume 150.3 Å³ per formula unit, formation energy -2.852 eV/atom